Crystal structures (calculated, machine-learned potential, ±0.05 eV per atom)

### Li2Mg3Si2
Space group R3m (No. 160), 21 atoms in the conventional cell
Cell: a = 4.468 Å, c = 22.026 Å
Li ×3 at 0.3333 0.6667 0.9221; neighbours 5 Mg at 2.64–3.03 Å, 3 Li at 2.76 Å
Li ×3 at 0.6667 0.3333 0.9666; neighbours 4 Si at 2.66–2.92 Å, 3 Li at 2.76 Å, 6 Mg at 3.07–3.32 Å
Mg ×3 at 0.0000 0.0000 0.8721; neighbours 4 Si at 2.71 Å, 6 Li at 2.80–3.32 Å, 3 Mg at 3.22 Å
Mg ×3 at 0.6667 0.3333 0.7086; neighbours 4 Li at 2.64–3.07 Å, 4 Si at 2.76 Å, 3 Mg at 3.07 Å
Mg ×3 at 0.3333 0.6667 0.7844; neighbours 4 Si at 2.70–2.80 Å, 1 Li at 3.03 Å, 6 Mg at 3.07–3.22 Å
Si ×3 at 0.0000 0.0000 0.9952; neighbours 3 Li at 2.66 Å, 5 Mg at 2.70–2.78 Å
Si ×3 at 0.6667 0.3333 0.8341; neighbours 7 Mg at 2.71–2.80 Å, 1 Li at 2.92 Å
Volume 126.9 Å³ per formula unit, formation energy -1.65 eV per formula unit

### LiMg6Si
Space group Amm2 (No. 38), 16 atoms in the conventional cell
Cell: a = 4.923 Å, b = 6.235 Å, c = 10.648 Å
Li ×2 at 0.0000 0.5000 0.3317; neighbours 10 Mg at 3.00–3.17 Å
Mg ×4 at 0.0000 0.2574 0.0882; neighbours 2 Li at 3.00–3.17 Å, 2 Si at 3.01 Å, 8 Mg at 3.02–3.21 Å
Mg ×2 at 0.0000 0.5000 0.8362; neighbours 10 Mg at 3.03–3.09 Å, 2 Li at 3.12 Å
Mg ×4 at 0.5000 0.2461 0.9114; neighbours 1 Si at 3.02 Å, 2 Li at 3.02 Å, 8 Mg at 3.03–3.17 Å
Mg ×2 at 0.5000 0.5000 0.6655; neighbours 10 Mg at 3.05–3.11 Å, 2 Si at 3.12 Å
Si ×2 at 0.5000 0.5000 0.1675; neighbours 8 Mg at 3.01–3.12 Å
Volume 163.4 Å³ per formula unit, formation energy 0.15 eV per formula unit

### LiMg6Si
Space group Amm2 (No. 38), 16 atoms in the conventional cell
Cell: a = 4.930 Å, b = 6.202 Å, c = 10.727 Å
Li ×2 at 0.5000 0.5000 0.6666; neighbours 10 Mg at 3.04–3.12 Å
Mg ×4 at 0.5000 0.7477 0.9149; neighbours 8 Mg at 3.04–3.13 Å, 2 Li at 3.08–3.12 Å, 2 Si at 3.09 Å
Mg ×4 at 0.0000 0.7478 0.0869; neighbours 2 Si at 3.03 Å, 8 Mg at 3.04–3.15 Å, 2 Li at 3.04 Å
Mg ×2 at 0.0000 0.5000 0.8324; neighbours 10 Mg at 3.04–3.13 Å, 2 Li at 3.04 Å
Mg ×2 at 0.0000 0.5000 0.3315; neighbours 2 Si at 3.04 Å, 10 Mg at 3.04–3.15 Å
Si ×2 at 0.5000 0.5000 0.1660; neighbours 10 Mg at 3.03–3.10 Å
Volume 164.0 Å³ per formula unit, formation energy 0.19 eV per formula unit

### LiMg2Si
Space group Fm-3m (No. 225), 16 atoms in the conventional cell
Cell: a = 6.581 Å
Li ×4 at 0.5000 0.0000 0.5000; neighbours 8 Mg at 2.85 Å
Mg ×8 at 0.2500 0.7500 0.7500; neighbours 4 Si at 2.85 Å, 4 Li at 2.85 Å, 6 Mg at 3.29 Å
Si ×4 at 0.0000 0.5000 0.0000; neighbours 8 Mg at 2.85 Å
Volume 71.2 Å³ per formula unit, formation energy -0.14 eV per formula unit
Same arrangement of atoms: LiNiIn2, La2TlIn, LiY2Ag, Sc2PtGa

* * *

Crystal structure

LiMgSn2
Space group Cmmm (No. 65), 8 atoms in the conventional cell
Cell: a = 6.338 Å, b = 8.595 Å, c = 3.193 Å
Li ×2 at 0.0000 0.0000 0.5000
Mg ×2 at 0.5000 0.0000 0.5000
Sn ×4 at 0.2500 0.2500 0.0000
Volume 87.0 Å³ per formula unit, formation energy -0.97 eV per formula unit